Relaxed crystal structures (calculated, machine-learned potential, ±0.05 eV per atom)

CsMg4Al9Si9O36
Space group P1 (No. 1), 59 atoms in the conventional cell
Cell: a = 9.409 Å, b = 9.697 Å, c = 9.731 Å, α = 60.44 °, β = 89.95 °, γ = 89.92 °
Cs ×1 at 0.7722 0.9983 0.0179; neighbours 12 O at 3.23–3.82 Å
Mg ×1 at 0.2487 0.6669 0.6685; neighbours 6 O at 2.07–2.14 Å
Mg ×1 at 0.7504 0.6668 0.6690; neighbours 6 O at 2.05–2.14 Å
Mg ×1 at 0.2486 0.3356 0.3226; neighbours 6 O at 1.98–2.26 Å
Mg ×1 at 0.7512 0.3358 0.3223; neighbours 6 O at 1.98–2.26 Å
Al ×1 at 0.2493 0.4980 0.0015; neighbours 4 O at 1.71–1.79 Å
Al ×1 at 0.7498 0.4975 0.0016; neighbours 4 O at 1.71–1.79 Å
Al ×1 at 0.2495 0.5011 0.4977; neighbours 4 O at 1.75 Å
Al ×1 at 0.7507 0.5016 0.4971; neighbours 4 O at 1.75 Å
Al ×1 at 0.2492 0.0009 0.4981; neighbours 4 O at 1.71–1.78 Å
Al ×1 at 0.7508 0.0011 0.4958; neighbours 4 O at 1.71–1.78 Å
Al ×1 at 0.9997 0.6325 0.1072; neighbours 4 O at 1.71–1.74 Å
Al ×1 at 0.0007 0.1169 0.2616; neighbours 4 O at 1.72 Å
Al ×1 at 0.4994 0.2574 0.1088; neighbours 4 O at 1.71 Å
Si ×1 at 0.4997 0.7325 0.8953; neighbours 4 O at 1.62 Å
Si ×1 at 0.9990 0.8969 0.7304; neighbours 4 O at 1.58–1.64 Å
Si ×1 at 0.9992 0.3793 0.8843; neighbours 4 O at 1.59–1.64 Å
Si ×1 at 0.5004 0.3736 0.7308; neighbours 4 O at 1.57–1.64 Å
Si ×1 at 0.5005 0.8832 0.3808; neighbours 4 O at 1.58–1.64 Å
Si ×1 at 0.9996 0.2714 0.6168; neighbours 4 O at 1.61–1.62 Å
Si ×1 at 0.9985 0.7341 0.3823; neighbours 4 O at 1.58–1.65 Å
Si ×1 at 0.5002 0.1027 0.6308; neighbours 4 O at 1.60–1.63 Å
Si ×1 at 0.5000 0.6202 0.2681; neighbours 4 O at 1.62 Å
O ×1 at 0.9930 0.7927 0.9162; neighbours 1 Si at 1.58 Å, 1 Al at 1.74 Å, 1 Cs at 3.35 Å
O ×1 at 0.5028 0.9236 0.7828; neighbours 2 Si at 1.62 Å, 1 Cs at 3.72 Å
O ×1 at 0.3588 0.6562 0.8628; neighbours 1 Si at 1.62 Å, 1 Al at 1.79 Å, 1 Mg at 2.11 Å
O ×1 at 0.6407 0.6561 0.8628; neighbours 1 Si at 1.62 Å, 1 Al at 1.79 Å, 1 Mg at 2.11 Å
O ×1 at 0.1407 0.4878 0.8566; neighbours 1 Si at 1.64 Å, 1 Al at 1.78 Å, 1 Mg at 2.07 Å
O ×1 at 0.8576 0.4886 0.8555; neighbours 1 Si at 1.64 Å, 1 Al at 1.78 Å, 1 Mg at 2.05 Å
O ×1 at 0.8587 0.8648 0.6515; neighbours 1 Si at 1.63 Å, 1 Al at 1.76 Å, 1 Mg at 2.11 Å
O ×1 at 0.1411 0.8641 0.6539; neighbours 1 Si at 1.64 Å, 1 Al at 1.76 Å, 1 Mg at 2.11 Å
O ×1 at 0.5066 0.2972 0.9152; neighbours 1 Si at 1.57 Å, 1 Al at 1.73 Å, 1 Cs at 3.57 Å
O ×1 at 0.9964 0.3138 0.7587; neighbours 2 Si at 1.62 Å, 1 Cs at 3.55 Å
O ×1 at 0.3592 0.8565 0.4891; neighbours 1 Si at 1.64 Å, 1 Al at 1.78 Å, 1 Mg at 2.08 Å
O ×1 at 0.6408 0.8546 0.4909; neighbours 1 Si at 1.64 Å, 1 Al at 1.78 Å, 1 Mg at 2.07 Å
O ×1 at 0.3589 0.4826 0.6517; neighbours 1 Si at 1.64 Å, 1 Al at 1.75 Å, 1 Mg at 2.14 Å
O ×1 at 0.6394 0.4853 0.6486; neighbours 1 Si at 1.63 Å, 1 Al at 1.75 Å, 1 Mg at 2.14 Å
O ×1 at 0.5032 0.2312 0.6891; neighbours 2 Si at 1.60–1.62 Å, 1 Cs at 3.82 Å
O ×1 at 0.1413 0.6517 0.4897; neighbours 1 Si at 1.65 Å, 1 Al at 1.75 Å, 1 Mg at 2.08 Å
O ×1 at 0.8593 0.6485 0.4953; neighbours 1 Si at 1.65 Å, 1 Al at 1.75 Å, 1 Mg at 2.06 Å
O ×1 at 0.9927 0.9181 0.3193; neighbours 1 Si at 1.58 Å, 1 Al at 1.72 Å, 1 Cs at 3.36 Å
O ×1 at 0.9967 0.0830 0.6862; neighbours 2 Si at 1.61–1.64 Å, 1 Cs at 3.60 Å
O ×1 at 0.1419 0.3476 0.5126; neighbours 1 Si at 1.62 Å, 1 Al at 1.75 Å, 1 Mg at 2.16 Å
O ×1 at 0.8575 0.3474 0.5120; neighbours 1 Si at 1.62 Å, 1 Al at 1.75 Å, 1 Mg at 2.15 Å
O ×1 at 0.5028 0.7574 0.3162; neighbours 2 Si at 1.62 Å, 1 Cs at 3.69 Å
O ×1 at 0.3595 0.5137 0.3462; neighbours 1 Si at 1.62 Å, 1 Al at 1.76 Å, 1 Mg at 2.13 Å
O ×1 at 0.6414 0.5145 0.3450; neighbours 1 Si at 1.62 Å, 1 Al at 1.76 Å, 1 Mg at 2.12 Å
O ×1 at 0.3595 0.1297 0.5267; neighbours 1 Si at 1.61 Å, 1 Al at 1.75 Å, 1 Mg at 2.26 Å
O ×1 at 0.6402 0.1294 0.5254; neighbours 1 Si at 1.61 Å, 1 Al at 1.75 Å, 1 Mg at 2.26 Å
O ×1 at 0.9903 0.7004 0.2394; neighbours 1 Si at 1.58 Å, 1 Al at 1.71 Å, 1 Cs at 3.32 Å
O ×1 at 0.5023 0.6968 0.0778; neighbours 2 Si at 1.62 Å, 1 Cs at 3.70 Å
O ×1 at 0.8501 0.1446 0.3472; neighbours 2 Al at 1.71–1.73 Å, 1 Mg at 1.98 Å
O ×1 at 0.1496 0.1435 0.3489; neighbours 2 Al at 1.71–1.72 Å, 1 Mg at 1.98 Å
O ×1 at 0.1494 0.5196 0.1369; neighbours 2 Al at 1.71 Å, 1 Mg at 2.03 Å
O ×1 at 0.8516 0.5173 0.1364; neighbours 2 Al at 1.71 Å, 1 Mg at 2.03 Å
O ×1 at 0.3520 0.3449 0.1365; neighbours 2 Al at 1.71 Å, 1 Mg at 2.02 Å
O ×1 at 0.6458 0.3464 0.1371; neighbours 2 Al at 1.71 Å, 1 Mg at 2.02 Å
O ×1 at 0.5073 0.0552 0.2334; neighbours 1 Si at 1.58 Å, 1 Al at 1.72 Å, 1 Cs at 3.47 Å
O ×1 at 0.9941 0.2305 0.0573; neighbours 1 Si at 1.59 Å, 1 Al at 1.73 Å, 1 Cs at 3.23 Å
Volume 772.3 Å³ per formula unit, formation energy -193.85 eV per formula unit

LiMnPO4
Space group P2_1 (No. 4), 28 atoms in the conventional cell
Cell: a = 7.769 Å, b = 4.876 Å, c = 8.272 Å, β = 100.65 °
Li ×2 at 0.3567 0.9784 0.9552; neighbours 4 O at 1.94–2.02 Å
Li ×2 at 0.8479 0.0303 0.5379; neighbours 5 O at 1.91–2.41 Å
Mn ×2 at 0.0018 0.5920 0.7839; neighbours 4 O at 1.99–2.12 Å
Mn ×2 at 0.4717 0.0228 0.3219; neighbours 6 O at 2.13–2.46 Å
P ×2 at 0.2712 0.4626 0.1238; neighbours 4 O at 1.53–1.55 Å
P ×2 at 0.2381 0.0041 0.6000; neighbours 4 O at 1.53–1.55 Å
O ×2 at 0.3887 0.8516 0.5379; neighbours 1 P at 1.55 Å, 2 Mn at 2.15–2.18 Å, 1 Li at 2.41 Å
O ×2 at 0.8803 0.8929 0.0155; neighbours 1 P at 1.53 Å, 1 Mn at 1.99 Å
O ×2 at 0.5639 0.8049 0.9008; neighbours 1 P at 1.54 Å, 2 Li at 1.94–2.02 Å, 1 Mn at 2.27 Å
O ×2 at 0.2865 0.3047 0.6341; neighbours 1 P at 1.53 Å, 1 Li at 1.94 Å, 1 Mn at 2.13 Å
O ×2 at 0.9247 0.4608 0.5363; neighbours 1 P at 1.55 Å, 2 Li at 2.00–2.18 Å, 1 Mn at 2.12 Å
O ×2 at 0.6958 0.2715 0.8558; neighbours 1 P at 1.53 Å, 1 Li at 1.97 Å, 1 Mn at 2.16 Å
O ×2 at 0.7787 0.8418 0.7175; neighbours 1 P at 1.55 Å, 1 Li at 1.91 Å, 2 Mn at 2.11–2.46 Å
O ×2 at 0.8010 0.3693 0.2438; neighbours 1 P at 1.53 Å, 1 Li at 1.94 Å, 1 Mn at 2.09 Å
Volume 77.0 Å³ per formula unit, formation energy -17.85 eV per formula unit

MoNiGe
Space group Amm2 (No. 38), 24 atoms in the conventional cell
Cell: a = 7.451 Å, b = 5.000 Å, c = 8.502 Å
Ni ×4 at 0.2579 0.0000 0.0015; neighbours 4 Ge at 2.32–2.38 Å, 2 Ni at 2.44 Å, 6 Mo at 2.89–2.92 Å
Ni ×4 at 0.0000 0.2420 0.4092; neighbours 2 Ge at 2.39–2.54 Å, 4 Ni at 2.42–2.58 Å, 6 Mo at 2.71–2.84 Å
Ge ×2 at 0.0000 0.0000 0.1662; neighbours 6 Ni at 2.38–2.54 Å, 6 Mo at 2.76–2.85 Å
Ge ×4 at 0.5000 0.7547 0.5873; neighbours 2 Ni at 2.33 Å, 4 Ge at 2.41–2.55 Å, 6 Mo at 2.74–2.84 Å
Ge ×2 at 0.5000 0.0000 0.8307; neighbours 2 Ni at 2.32 Å, 4 Ge at 2.41–2.53 Å, 6 Mo at 2.74–2.86 Å
Mo ×4 at 0.1834 0.0000 0.6658; neighbours 4 Mo at 2.73–3.06 Å, 5 Ge at 2.74–2.85 Å, 7 Ni at 2.80–2.92 Å
Mo ×4 at 0.3146 0.0000 0.3375; neighbours 5 Ni at 2.71–2.89 Å, 7 Ge at 2.76–2.86 Å, 4 Mo at 2.76–3.06 Å
Volume 39.6 Å³ per formula unit, formation energy -0.07 eV per formula unit

GdTiO3
Space group Pnma (No. 62), 20 atoms in the conventional cell
Cell: a = 5.729 Å, b = 7.594 Å, c = 5.359 Å
Gd ×4 at 0.0732 0.7500 0.4776; neighbours 9 O at 2.28–3.23 Å
Ti ×4 at 0.5000 0.5000 0.5000; neighbours 6 O at 2.00–2.08 Å
O ×4 at 0.4648 0.7500 0.6132; neighbours 2 Ti at 2.00 Å, 3 Gd at 2.28–3.23 Å
O ×8 at 0.3068 0.5540 0.1925; neighbours 2 Ti at 2.03–2.08 Å, 3 Gd at 2.32–2.67 Å
Volume 58.3 Å³ per formula unit, formation energy -17.64 eV per formula unit


Relaxed crystal structure (±0.7 kcal/mol per atom)

### Ag7V18O48
Space group P1 (No. 1), 73 atoms in the conventional cell
Cell: a = 8.171 Å, b = 10.300 Å, c = 12.642 Å, α = 66.27 °, β = 82.54 °, γ = 70.43 °
V: neighbours 5 to 6 O at 1.60–2.35 Å
Ag: neighbours 4 to 6 O at 2.19–2.70 Å
O: neighbours 1 to 4 V at 1.60–2.35 Å, 0 to 3 Ag at 2.19–2.70 Å
Volume 917.7 Å³ per formula unit, formation energy -3482 kcal/mol